Crystal structure (calculated, machine-learned potential, ±0.03 eV per atom)

### AgCeP2Se6
Space group Pc (No. 7), 20 atoms in the conventional cell
Cell: a = 6.594 Å, b = 7.375 Å, c = 11.678 Å, β = 122.95 °
Ce ×2 at 0.7080 0.1317 0.7552; neighbours 9 Se at 2.99–3.90 Å
Ag ×2 at 0.3028 0.6557 0.7441; neighbours 6 Se at 2.79–3.11 Å
P ×2 at 0.6303 0.6335 0.5631; neighbours 3 Se at 2.17–2.19 Å, 1 P at 2.22 Å
P ×2 at 0.3710 0.1472 0.9403; neighbours 3 Se at 2.17–2.19 Å, 1 P at 2.22 Å
Se ×2 at 0.3924 0.4414 0.5753; neighbours 1 P at 2.18 Å, 1 Ag at 2.83 Å, 1 Ce at 3.03 Å
Se ×2 at 0.6006 0.9289 0.9451; neighbours 1 P at 2.19 Å, 1 Ag at 2.90 Å, 2 Ce at 3.06–3.32 Å
Se ×2 at 0.7580 0.5338 0.4379; neighbours 1 P at 2.17 Å, 1 Ag at 2.95 Å, 1 Ce at 3.16 Å
Se ×2 at 0.2030 0.0515 0.0472; neighbours 1 P at 2.19 Å, 1 Ag at 2.96 Å, 2 Ce at 3.16–3.24 Å
Se ×2 at 0.9081 0.7558 0.7579; neighbours 1 P at 2.19 Å, 1 Ag at 2.79 Å, 1 Ce at 3.06 Å
Se ×2 at 0.1212 0.2646 0.7404; neighbours 1 P at 2.17 Å, 2 Ce at 2.99–3.90 Å, 1 Ag at 3.11 Å
Volume 238.3 Å³ per formula unit, formation energy -6.85 eV per formula unit